## Reaction energies between solids at 0 K (calculated)

3 WO3 + Er2O3 → Er2W3O12   -1.63 ± 0.3 eV
MnTe + 3 MgTe → Mg3MnTe4   0.01 ± 0.2 eV
ZnO + 2 MoO3 → ZnMo2O7   0.25 ± 0.17 eV
2 BaS + ZnS → Ba2ZnS3   -0.11 ± 0.14 eV
2 PbBr2 + TlBr → TlPb2Br5   -0.19 ± 0.06 eV
2 Fe2O3 + Rb2O → Rb2Fe4O7   -2.10 ± 0.2 eV
Li2Se + Y2Se3 → 2 LiYSe2   -0.53 ± 0.2 eV
PdI2 + 2 GaI3 → PdGa2I8   0.03 ± 0.08 eV
AgI + 2 CsI → Cs2AgI3   -0.11 ± 0.04 eV
GeS2 + SnS → SnGeS3   -0.01 ± 0.11 eV

* * *

## Lowest-energy products of mixtures of solids, 0 K

3 WO2 + 4 Pr → 3 W + 2 Pr2O3   −434 ± 6 kcal/mol
2 HCl + 2 Li → H2 + 2 LiCl   −139 ± 7 kcal/mol
RuBr3 + SbBr3: no products of lower energy found
PtS + Er2S3: no products of lower energy found
3 PbCl4 + 4 Pm → 3 Pb + 4 PmCl3   −679 ± 9 kcal/mol
PdI2 + CsI: no products of lower energy found
LiF + Hg: no products of lower energy found
AsBr3 + Nd → As + NdBr3   −157 ± 2 kcal/mol
Rb2S + Tl: no products of lower energy found
19 OsSe2 + 20 Ce → 19 Os + 2 Ce10Se19   −2310 ± 40 kcal/mol

* * *

## Bond lengths by coordination number

| bond | neighbours | average length, median (Å) | average length, middle 80% (Å) | crystals | example |
| --- | --- | --- | --- | --- | --- |
| W–O | 4 | 1.78 | 1.77–1.88 | 215 | Gd2W3O12 |
| W–O | 5 | 1.88 | 1.83–2.01 | 40 | K4Na4MoW7O20 |
| W–O | 6 | 1.93 | 1.91–2.03 | 1176 | WP2O7 |
| W–O | 7 | 1.98 | 1.97–2.08 | 10 | W5O12F |
| W–O | 8 | 2.06 | 1.96–2.51 | 6 | Y2W3Si3O12 |

* * *

## Polymorphs of WO3 (±3 kJ/mol)

1) P2_1/c, 51.9 Å³ per formula unit, energy above the lowest 0.0 kJ/mol
   W: 6 O at 1.75–2.16 Å
   O: 2 W at 1.75–2.16 Å

2) Cc, 53.7 Å³ per formula unit, energy above the lowest 169.5 kJ/mol
   W: 7 O at 1.68–2.17 Å
   O: 1 to 3 W at 1.68–2.17 Å

3) P2_1/c, 54.2 Å³ per formula unit, energy above the lowest 2.3 kJ/mol
   W: 6 O at 1.76–2.12 Å
   O: 2 W at 1.76–2.12 Å

4) P6_3, 59.1 Å³ per formula unit, energy above the lowest 7.2 kJ/mol
   W: 6 O at 1.77–2.08 Å
   O: 2 W at 1.77–2.08 Å

* * *

## Reaction energies between solids at 0 K

3 WO3 + Sm2O3 = Sm2W3O12   -47 ± 7 kcal/mol
2 BaSe + CdSe = Ba2CdSe3   -3 ± 4 kcal/mol
3 Li2O + Cr2O3 = 2 Li3CrO3   -4 ± 5 kcal/mol

* * *

## Lowest-energy products of mixtures of solids, 0 K

3 WO2 + 4 Ac ⟶ 3 W + 2 Ac2O3   -418 ± 6 kcal/mol
SiS2 + 2 Zn ⟶ Si + 2 ZnS   -42 ± 4 kcal/mol
K2Te + Dy2Te3: no products of lower energy found
GeI2 + ErI3: no products of lower energy found
8 TiTe2 + 8 Zr ⟶ Ti3Te4 + Ti5Te4 + 8 ZrTe   -269 ± 30 kcal/mol
AcBr3 + LaBr3: no products of lower energy found

* * *

WO2 + 2 Zn = W + 2 ZnO   -1.15 ± 0.1 eV
TmCl3 + Pb: no products of lower energy found
28 SnF2 + 5 Ir = 7 Sn3F8 + Ir5Sn7   -1.02 ± 0.8 eV
BaCl2 + NaCl: no products of lower energy found

* * *

## Polymorphs of WO2 (±0.5 kcal/mol)

A) P4_2/mnm, 32.8 Å³ per formula unit, relative energy 6.9 kcal/mol; a = 4.936 Å, c = 2.693 Å
   W: 6 O at 1.96–2.04 Å, 2 W at 2.69 Å
   O: 3 W at 1.96–2.04 Å

B) P1, 38.5 Å³ per formula unit, relative energy 29.1 kcal/mol; a = 10.287 Å, b = 10.662 Å, c = 12.111 Å, α = 87.1 °, β = 87.3 °, γ = 81.2 °
   W: 3 to 7 O at 1.69–2.70 Å, 0 to 4 W at 2.40–2.89 Å
   O: 1 to 4 W at 1.69–2.70 Å

C) Pnma, 32.2 Å³ per formula unit, relative energy 0.0 kcal/mol; a = 9.691 Å, b = 8.424 Å, c = 4.736 Å
   W: 6 O at 1.97–2.11 Å, 2 W at 2.52–2.57 Å
   O: 3 W at 1.97–2.11 Å